## Relaxed crystal structures (computed, machine-learned potential, ±3 kJ/mol per atom)

Li5Co9P16O56
Space group P1 (No. 1), 86 atoms in the conventional cell
Cell: a = 9.483 Å, b = 10.525 Å, c = 12.404 Å, α = 114.46 °, β = 96.06 °, γ = 109.13 °
Li: neighbours 3 to 5 O at 1.75–2.44 Å
Co: neighbours 5 to 6 O at 1.80–2.22 Å
P: neighbours 4 O at 1.46–1.61 Å
O: neighbours 1 to 2 P at 1.46–1.61 Å, 0 to 2 Co at 1.80–2.22 Å, 0 to 2 Li at 1.75–2.44 Å
Volume 1021.9 Å³ per formula unit, formation energy -17548 kJ/mol

---

LiCoP4O12
Space group P2_1 (No. 4), 36 atoms in the conventional cell
Cell: a = 7.038 Å, b = 8.688 Å, c = 7.476 Å, β = 109.68 °
Li ×2 at 0.3453 0.6849 0.0690; neighbours 4 O at 1.84–2.38 Å
Co ×2 at 0.2632 0.0223 0.7398; neighbours 6 O at 1.93–2.02 Å
P ×2 at 0.9190 0.2980 0.6334; neighbours 4 O at 1.48–1.61 Å
P ×2 at 0.0363 0.4072 0.0200; neighbours 4 O at 1.46–1.61 Å
P ×2 at 0.5946 0.7107 0.8516; neighbours 4 O at 1.48–1.57 Å
P ×2 at 0.4280 0.5641 0.4746; neighbours 4 O at 1.45–1.59 Å
O ×2 at 0.6323 0.9040 0.5292; neighbours 1 P at 1.45 Å
O ×2 at 0.4818 0.1181 0.6728; neighbours 1 P at 1.52 Å, 1 Co at 1.96 Å, 1 Li at 1.99 Å
O ×2 at 0.1440 0.5404 0.9818; neighbours 1 P at 1.46 Å, 1 Li at 1.84 Å
O ×2 at 0.1163 0.9396 0.4856; neighbours 1 P at 1.49 Å, 1 Co at 1.97 Å
O ×2 at 0.8812 0.7217 0.3153; neighbours 1 P at 1.48 Å, 1 Co at 1.98 Å
O ×2 at 0.8193 0.7648 0.9079; neighbours 2 P at 1.57 Å
O ×2 at 0.5772 0.6044 0.0036; neighbours 1 P at 1.50 Å, 1 Li at 1.98 Å, 1 Co at 2.00 Å
O ×2 at 0.2493 0.6786 0.4613; neighbours 2 P at 1.55–1.58 Å
O ×2 at 0.1231 0.8385 0.1731; neighbours 2 P at 1.61 Å, 1 Li at 2.38 Å
O ×2 at 0.9150 0.4209 0.1491; neighbours 1 P at 1.49 Å, 1 Co at 1.93 Å
O ×2 at 0.4158 0.1096 0.3242; neighbours 2 P at 1.56–1.59 Å
O ×2 at 0.5598 0.3334 0.1869; neighbours 1 P at 1.48 Å, 1 Co at 2.02 Å
Volume 215.2 Å³ per formula unit, formation energy -3869 kJ/mol